Relaxed crystal structures (calculated, machine-learned potential, ±0.03 eV/atom)

### Na4Co3P4O15
Space group Pna2_1 (No. 33), 104 atoms in the conventional cell
Cell: a = 17.930 Å, b = 10.457 Å, c = 6.503 Å
Na ×4 at 0.4940 0.9775 0.3204; neighbours 6 O at 2.29–2.46 Å
Na ×4 at 0.2952 0.7472 0.3517; neighbours 7 O at 2.38–2.59 Å
Na ×4 at 0.3943 0.2655 0.9270; neighbours 6 O at 2.31–2.87 Å
Na ×4 at 0.4622 0.5415 0.1732; neighbours 7 O at 2.35–2.94 Å
Co ×4 at 0.3332 0.5022 0.6051; neighbours 6 O at 2.04–2.24 Å
Co ×4 at 0.1384 0.4942 0.0943; neighbours 6 O at 2.06–2.16 Å
Co ×4 at 0.2420 0.7426 0.8269; neighbours 6 O at 2.01–2.54 Å
P ×4 at 0.2922 0.5023 0.0991; neighbours 4 O at 1.51–1.56 Å
P ×4 at 0.1785 0.4864 0.5880; neighbours 4 O at 1.53–1.56 Å
P ×4 at 0.5678 0.7372 0.9553; neighbours 4 O at 1.50–1.62 Å
P ×4 at 0.4488 0.7262 0.6455; neighbours 4 O at 1.50–1.64 Å
O ×4 at 0.2356 0.6131 0.0605; neighbours 1 P at 1.56 Å, 2 Co at 2.04–2.15 Å, 1 Na at 2.59 Å
O ×4 at 0.3436 0.4764 0.9197; neighbours 1 P at 1.51 Å, 1 Co at 2.07 Å, 2 Na at 2.39–2.78 Å
O ×4 at 0.3382 0.5358 0.2892; neighbours 1 P at 1.53 Å, 1 Co at 2.09 Å, 2 Na at 2.35–2.38 Å
O ×4 at 0.2392 0.3855 0.1271; neighbours 1 P at 1.56 Å, 2 Co at 2.01–2.15 Å, 1 Na at 2.38 Å
O ×4 at 0.2311 0.6038 0.6123; neighbours 1 P at 1.56 Å, 2 Co at 2.02–2.12 Å, 1 Na at 2.54 Å
O ×4 at 0.1261 0.5119 0.4077; neighbours 1 P at 1.53 Å, 1 Co at 2.06 Å, 2 Na at 2.44–2.68 Å
O ×4 at 0.2347 0.3745 0.5541; neighbours 1 P at 1.56 Å, 2 Co at 2.06–2.24 Å, 1 Na at 2.41 Å
O ×4 at 0.1346 0.4556 0.7828; neighbours 1 P at 1.53 Å, 1 Co at 2.07 Å, 2 Na at 2.33–2.56 Å
O ×4 at 0.4865 0.6958 0.8692; neighbours 2 P at 1.62–1.64 Å, 2 Na at 2.59–2.94 Å
O ×4 at 0.5564 0.8647 0.0637; neighbours 1 P at 1.52 Å, 1 Co at 2.09 Å, 3 Na at 2.33–2.87 Å
O ×4 at 0.6226 0.7426 0.7806; neighbours 1 P at 1.50 Å, 1 Co at 2.17 Å, 1 Na at 2.32 Å
O ×4 at 0.5842 0.6316 0.1087; neighbours 1 P at 1.52 Å, 1 Co at 2.04 Å, 2 Na at 2.36–2.42 Å
O ×4 at 0.4571 0.8689 0.6091; neighbours 1 P at 1.52 Å, 1 Co at 2.16 Å, 2 Na at 2.29 Å
O ×4 at 0.3678 0.6882 0.6684; neighbours 1 P at 1.51 Å, 2 Co at 2.08–2.54 Å, 1 Na at 2.51 Å
O ×4 at 0.4909 0.6445 0.4947; neighbours 1 P at 1.50 Å, 3 Na at 2.31–2.42 Å
Volume 304.8 Å³ per formula unit, formation energy -2.322 eV/atom

### Na2CoP2O7
Space group P2_1/c (No. 14), 48 atoms in the conventional cell
Cell: a = 5.185 Å, b = 13.415 Å, c = 10.027 Å, β = 119.46 °
Na ×4 at 0.4077 0.2950 0.1418; neighbours 8 O at 2.23–2.96 Å
Na ×4 at 0.9271 0.6082 0.6360; neighbours 6 O at 2.36–2.70 Å
Co ×4 at 0.0355 0.3330 0.7364; neighbours 5 O at 1.97–2.11 Å
P ×4 at 0.5294 0.0388 0.2308; neighbours 4 O at 1.48–1.64 Å
P ×4 at 0.7174 0.1887 0.4509; neighbours 4 O at 1.51–1.60 Å
O ×4 at 0.4116 0.2281 0.4106; neighbours 1 P at 1.53 Å, 1 Co at 2.04 Å, 3 Na at 2.35–2.83 Å
O ×4 at 0.8403 0.2342 0.3559; neighbours 1 P at 1.51 Å, 1 Co at 2.11 Å, 3 Na at 2.36–2.96 Å
O ×4 at 0.7754 0.0497 0.1895; neighbours 1 P at 1.53 Å, 1 Co at 1.97 Å, 1 Na at 2.41 Å
O ×4 at 0.2815 0.1149 0.1422; neighbours 1 P at 1.54 Å, 1 Co at 2.05 Å, 2 Na at 2.45–2.50 Å
O ×4 at 0.4254 0.9348 0.2228; neighbours 1 P at 1.48 Å, 2 Na at 2.23–2.36 Å
O ×4 at 0.9285 0.1976 0.6216; neighbours 1 P at 1.52 Å, 1 Co at 2.07 Å, 3 Na at 2.39–2.81 Å
O ×4 at 0.6765 0.0723 0.4104; neighbours 2 P at 1.60–1.64 Å
Volume 151.8 Å³ per formula unit, formation energy -2.376 eV/atom

### NaCoPO4
Space group Pnma (No. 62), 28 atoms in the conventional cell
Cell: a = 10.233 Å, b = 6.131 Å, c = 4.923 Å
Na ×4 at 0.5000 0.5000 0.5000; neighbours 6 O at 2.29–2.39 Å
Co ×4 at 0.2830 0.7500 0.9939; neighbours 6 O at 2.04–2.23 Å
P ×4 at 0.3918 0.2500 0.9407; neighbours 4 O at 1.52–1.55 Å
O ×4 at 0.4657 0.7500 0.1578; neighbours 1 P at 1.54 Å, 1 Co at 2.04 Å, 2 Na at 2.30 Å
O ×4 at 0.3849 0.2500 0.2493; neighbours 1 P at 1.52 Å, 1 Co at 2.10 Å, 2 Na at 2.29 Å
O ×8 at 0.3217 0.0523 0.8071; neighbours 1 P at 1.55 Å, 2 Co at 2.11–2.23 Å, 1 Na at 2.39 Å
Volume 77.2 Å³ per formula unit, formation energy -2.252 eV/atom

### NaCo2P3O10
Space group P2_1/m (No. 11), 32 atoms in the conventional cell
Cell: a = 4.663 Å, b = 8.487 Å, c = 8.985 Å, β = 97.63 °
Na ×2 at 0.5000 0.0000 0.5000; neighbours 6 O at 2.19–3.01 Å
Co ×4 at 0.5475 0.9312 0.8407; neighbours 6 O at 2.06–2.14 Å
P ×2 at 0.8380 0.7500 0.3158; neighbours 4 O at 1.49–1.60 Å
P ×2 at 0.8919 0.2500 0.9619; neighbours 4 O at 1.51–1.60 Å
P ×2 at 0.0187 0.2500 0.3494; neighbours 4 O at 1.51–1.64 Å
O ×4 at 0.6685 0.8990 0.2987; neighbours 1 P at 1.49 Å, 1 Co at 2.08 Å, 1 Na at 2.24 Å
O ×2 at 0.7092 0.2500 0.2698; neighbours 1 P at 1.52 Å, 2 Co at 2.11 Å
O ×4 at 0.7268 0.3996 0.9885; neighbours 1 P at 1.52 Å, 2 Co at 2.06–2.14 Å
O ×2 at 0.8024 0.7500 0.9563; neighbours 1 P at 1.51 Å, 2 Co at 2.13 Å
O ×4 at 0.8179 0.8988 0.6748; neighbours 1 P at 1.51 Å, 1 Co at 2.09 Å, 1 Na at 2.19 Å
O ×2 at 0.0386 0.7500 0.4745; neighbours 2 P at 1.60–1.64 Å, 2 Na at 3.01 Å
O ×2 at 0.9121 0.2500 0.7857; neighbours 2 P at 1.57–1.60 Å
Volume 176.2 Å³ per formula unit, formation energy -2.279 eV/atom

### NaCoPO4
Space group P2_1/c (No. 14), 56 atoms in the conventional cell
Cell: a = 5.759 Å, b = 10.988 Å, c = 9.884 Å, β = 92.69 °
Na ×4 at 0.1272 0.6336 0.3731; neighbours 8 O at 2.35–2.97 Å
Na ×4 at 0.3772 0.1532 0.1299; neighbours 6 O at 2.34–2.45 Å
Co ×4 at 0.3477 0.6221 0.9986; neighbours 5 O at 2.01–2.10 Å
Co ×4 at 0.1116 0.1032 0.7334; neighbours 5 O at 1.97–2.10 Å
P ×4 at 0.8751 0.6371 0.0865; neighbours 4 O at 1.51–1.55 Å
P ×4 at 0.3752 0.6142 0.6709; neighbours 4 O at 1.53–1.55 Å
O ×4 at 0.3823 0.7990 0.0496; neighbours 1 P at 1.53 Å, 1 Co at 2.01 Å, 2 Na at 2.35 Å
O ×4 at 0.9043 0.4392 0.8765; neighbours 1 P at 1.55 Å, 2 Co at 2.06–2.10 Å, 1 Na at 2.59 Å
O ×4 at 0.1535 0.5344 0.6534; neighbours 1 P at 1.55 Å, 1 Co at 2.08 Å, 3 Na at 2.45–2.97 Å
O ×4 at 0.3431 0.4434 0.9235; neighbours 1 P at 1.54 Å, 2 Co at 2.04–2.10 Å
O ×4 at 0.1524 0.2293 0.3016; neighbours 1 P at 1.51 Å, 1 Co at 1.97 Å, 2 Na at 2.34–2.53 Å
O ×4 at 0.9124 0.8030 0.4486; neighbours 1 P at 1.54 Å, 1 Co at 2.07 Å, 2 Na at 2.37–2.44 Å
O ×4 at 0.6349 0.1867 0.6957; neighbours 1 P at 1.54 Å, 1 Co at 2.05 Å, 2 Na at 2.37–2.51 Å
O ×4 at 0.5924 0.5316 0.6730; neighbours 1 P at 1.55 Å, 1 Co at 2.06 Å, 2 Na at 2.41–2.49 Å
Volume 78.1 Å³ per formula unit, formation energy -2.259 eV/atom

### Rb2Na4Co2O5
Space group P4_2/mnm (No. 136), 26 atoms in the conventional cell
Cell: a = 6.428 Å, c = 10.130 Å
Rb ×4 at 0.3036 0.3036 0.0000; neighbours 7 O at 2.76–3.46 Å
Na ×4 at 0.0000 0.5000 0.7500; neighbours 4 O at 2.44 Å
Na ×4 at 0.0000 0.0000 0.7768; neighbours 5 O at 2.26–2.61 Å
Co ×4 at 0.7101 0.7101 0.5000; neighbours 3 O at 1.81–1.91 Å
O ×2 at 0.5000 0.5000 0.5000; neighbours 2 Co at 1.91 Å, 2 Na at 2.26 Å, 2 Rb at 2.76 Å
O ×8 at 0.7201 0.2799 0.8332; neighbours 1 Co at 1.81 Å, 4 Na at 2.29–2.61 Å, 3 Rb at 3.17–3.46 Å
Volume 209.3 Å³ per formula unit, formation energy -1.429 eV/atom

### RbNa7Co2O6
Space group C2/m (No. 12), 32 atoms in the conventional cell
Cell: a = 10.785 Å, b = 4.341 Å, c = 10.665 Å, β = 91.50 °
Rb ×2 at 0.5000 0.5000 0.0000; neighbours 10 O at 3.12–3.73 Å
Na ×4 at 0.6494 0.5000 0.7229; neighbours 4 O at 2.28–2.54 Å
Na ×4 at 0.7718 0.5000 0.1032; neighbours 4 O at 2.29–2.37 Å
Na ×4 at 0.7648 0.0000 0.5927; neighbours 4 O at 2.27–2.46 Å
Na ×2 at 0.0000 0.5000 0.5000; neighbours 4 O at 2.23–2.61 Å
Co ×4 at 0.9190 0.5000 0.7598; neighbours 3 O at 1.83–1.91 Å
O ×4 at 0.9142 0.5000 0.2688; neighbours 1 Co at 1.83 Å, 5 Na at 2.28–2.61 Å, 2 Rb at 3.73 Å
O ×4 at 0.8244 0.5000 0.6054; neighbours 1 Co at 1.91 Å, 5 Na at 2.23–2.30 Å
O ×4 at 0.8172 0.5000 0.8945; neighbours 1 Co at 1.83 Å, 4 Na at 2.29–2.54 Å, 3 Rb at 3.12–3.63 Å
Volume 249.6 Å³ per formula unit, formation energy -1.448 eV/atom

### NaCo2S2O8
Space group C2/m (No. 12), 52 atoms in the conventional cell
Cell: a = 13.831 Å, b = 6.112 Å, c = 8.526 Å, β = 117.42 °
Na ×4 at 0.1500 0.5000 0.1005; neighbours 7 O at 2.41–2.79 Å
Co ×4 at 0.2500 0.2500 0.5000; neighbours 6 O at 1.89–2.06 Å
Co ×4 at 0.4864 0.5000 0.7858; neighbours 6 O at 1.61–2.26 Å
S ×4 at 0.2267 0.0000 0.1605; neighbours 3 O at 1.52–1.54 Å
S ×4 at 0.0154 0.5000 0.2959; neighbours 3 O at 1.53–1.55 Å
O ×8 at 0.2632 0.2036 0.2760; neighbours 1 S at 1.52 Å, 1 Co at 2.02 Å, 1 Na at 2.41 Å
O ×4 at 0.1013 0.0000 0.0791; neighbours 1 S at 1.54 Å, 2 Co at 2.02–2.26 Å
O ×4 at 0.1411 0.5000 0.3810; neighbours 1 S at 1.55 Å, 2 Co at 2.06 Å, 1 Na at 2.45 Å
O ×8 at 0.0129 0.3131 0.8366; neighbours 1 S at 1.53 Å, 1 Co at 1.96 Å, 2 Na at 2.46–2.79 Å
O ×4 at 0.3408 0.5000 0.5640; neighbours 3 Co at 1.89–2.03 Å
O ×4 at 0.0612 0.0000 0.6859; neighbours 1 Co at 1.61 Å
Volume 159.9 Å³ per formula unit, formation energy -1.220 eV/atom

Relaxed crystal structure

Na5CoSO2
Space group P4/mmm (No. 123), 9 atoms in the conventional cell
Cell: a = 4.540 Å, c = 8.029 Å
Na ×1 at 0.0000 0.0000 0.5000; neighbours 2 O at 2.25 Å, 4 S at 3.21 Å
Na ×4 at 0.0000 0.5000 0.2564; neighbours 2 O at 2.29 Å, 2 S at 3.00 Å
Co ×1 at 0.0000 0.0000 0.0000; neighbours 2 O at 1.76 Å
S ×1 at 0.5000 0.5000 0.5000; neighbours 12 Na at 3.00–3.21 Å
O ×2 at 0.0000 0.0000 0.7808; neighbours 1 Co at 1.76 Å, 5 Na at 2.25–2.29 Å
Volume 165.4 Å³ per formula unit, formation energy -1.311 eV/atom
Same arrangement of atoms: Na5NiSO2